# Relaxed crystal structures (computed, ±1.2 kcal/mol per atom)

BaCuFeF7
Space group Cc (No. 9), 40 atoms in the conventional cell
Cell: a = 10.676 Å, b = 9.966 Å, c = 5.556 Å, β = 118.94 °
Ba ×4 at 0.9967 0.6824 0.2650
Fe ×4 at 0.3103 0.6110 0.1196
Cu ×4 at 0.6852 0.4033 0.8928
F ×4 at 0.7589 0.7232 0.7365
F ×4 at 0.0042 0.1836 0.2868
F ×4 at 0.1276 0.4541 0.5165
F ×4 at 0.6206 0.5753 0.0009
F ×4 at 0.8685 0.4587 0.9900
F ×4 at 0.3688 0.4537 0.9953
F ×4 at 0.2621 0.3019 0.2832
Volume 129.3 Å³ per formula unit, formation energy −664 kcal/mol

Rb9Co2S7
Space group P1 (No. 1), 72 atoms in the conventional cell
Cell: a = 12.960 Å, b = 12.962 Å, c = 12.964 Å, α = 89.99 °, β = 89.97 °, γ = 90.00 °
Rb: neighbours 6 S at 3.13–4.21 Å
Co: neighbours 3 to 4 S at 2.20–2.34 Å
S: neighbours 1 Co at 2.20–2.34 Å, 6 to 8 Rb at 3.13–4.21 Å
Volume 544.4 Å³ per formula unit, formation energy −452 kcal/mol

K2MoH2S2O9
Space group C2/c (No. 15), 128 atoms in the conventional cell
Cell: a = 17.161 Å, b = 10.012 Å, c = 9.991 Å, β = 94.15 °
K ×4 at 0.5000 0.8445 0.7500
K ×8 at 0.3564 0.8582 0.4102
K ×4 at 0.5000 0.5684 0.2500
Mo ×8 at 0.2529 0.7917 0.9042
H ×8 at 0.4028 0.6096 0.5660
H ×8 at 0.8606 0.1325 0.6947
S ×8 at 0.5859 0.1654 0.9314
S ×8 at 0.2051 0.0162 0.1045
O ×8 at 0.6305 0.2632 0.8514
O ×8 at 0.6252 0.1629 0.0717
O ×8 at 0.5065 0.2134 0.9372
O ×8 at 0.5905 0.0332 0.8725
O ×8 at 0.2326 0.9897 0.9680
O ×8 at 0.2265 0.8967 0.1904
O ×8 at 0.1208 0.0339 0.0944
O ×8 at 0.2454 0.1348 0.1586
O ×8 at 0.4085 0.6522 0.6533
Volume 214.0 Å³ per formula unit, formation energy −636 kcal/mol

LiMn3B3O9
Space group P-1 (No. 2), 32 atoms in the conventional cell
Cell: a = 5.100 Å, b = 7.613 Å, c = 9.588 Å, α = 106.81 °, β = 103.05 °, γ = 90.39 °
Li ×2 at 0.2193 0.4222 0.2480
Mn ×2 at 0.7740 0.3451 0.3902
Mn ×2 at 0.4436 0.0641 0.6999
Mn ×2 at 0.8631 0.2927 0.9672
B ×2 at 0.0040 0.0703 0.1661
B ×2 at 0.6663 0.5673 0.1710
B ×2 at 0.3061 0.2419 0.4892
O ×2 at 0.7847 0.0889 0.2221
O ×2 at 0.0889 0.1908 0.0995
O ×2 at 0.8213 0.0680 0.8127
O ×2 at 0.9016 0.5328 0.1172
O ×2 at 0.5350 0.1678 0.4464
O ×2 at 0.5695 0.4609 0.2380
O ×2 at 0.1973 0.1749 0.5823
O ×2 at 0.5166 0.7094 0.1356
O ×2 at 0.1975 0.3839 0.4376
Volume 173.0 Å³ per formula unit, formation energy −859 kcal/mol

RbMnBr3
Space group P6_3cm (No. 185), 30 atoms in the conventional cell
Cell: a = 12.736 Å, c = 6.542 Å
Rb ×6 at 0.6639 0.0000 0.8110
Mn ×4 at 0.3333 0.6667 0.1185
Mn ×2 at 0.0000 0.0000 0.4757
Br ×12 at 0.3311 0.4992 0.3704
Br ×6 at 0.8337 0.0000 0.2230
Volume 153.2 Å³ per formula unit, formation energy −187 kcal/mol
Same arrangement of atoms: RbCoBr3, RbVBr3

YbPd
Space group Pnma (No. 62), 8 atoms in the conventional cell
Cell: a = 7.050 Å, b = 4.369 Å, c = 5.603 Å
Yb ×4 at 0.6812 0.7500 0.8605
Pd ×4 at 0.5401 0.7500 0.3504
Volume 43.1 Å³ per formula unit, formation energy −34 kcal/mol

* * *

# Relaxed crystal structure (±0.07 eV per atom)

### UCuAl2
Space group Fm-3m (No. 225), 16 atoms in the conventional cell
Cell: a = 6.635 Å
U ×4 at 0.5000 0.0000 0.5000
Al ×8 at 0.2500 0.7500 0.7500
Cu ×4 at 0.0000 0.0000 0.5000
Volume 73.0 Å³ per formula unit, formation energy 0.34 eV per formula unit
Same arrangement of atoms: YbPaPt2, YbNi2Sn, Li2CeIn, PmAu2In